## Crystal structure (computed, ±0.03 eV/atom)

Li3Fe4P6O24
Space group P1 (No. 1), 74 atoms in the conventional cell
Cell: a = 8.168 Å, b = 8.435 Å, c = 11.871 Å, α = 90.09 °, β = 90.81 °, γ = 90.12 °
Li: neighbours 4 to 6 O at 1.82–2.45 Å
Fe: neighbours 6 O at 1.79–2.58 Å
P: neighbours 4 O at 1.48–1.60 Å
O: neighbours 1 P at 1.48–1.60 Å, 1 Fe at 1.79–2.58 Å, 0 to 2 Li at 1.82–2.45 Å
Volume 408.9 Å³ per formula unit, formation energy -2.149 eV/atom

* * *

## Crystal structure (±3 kJ/mol per atom)

### MgCu2O4
Space group Pbcm (No. 57), 28 atoms in the conventional cell
Cell: a = 3.059 Å, b = 9.818 Å, c = 9.032 Å
Mg ×4; neighbours 8 O at 2.08–2.47 Å
Cu ×8; neighbours 5 O at 1.82–2.47 Å
O ×8; neighbours 2 Cu at 1.82–1.84 Å, 2 Mg at 2.21–2.25 Å
O ×4; neighbours 4 Cu at 1.82–2.47 Å, 2 Mg at 2.47 Å
O ×4; neighbours 2 Cu at 1.84 Å, 2 Mg at 2.08–2.10 Å
Volume 67.8 Å³ per formula unit, formation energy -871 kJ/mol